## Relaxed crystal structures (computed, ±5 kJ/mol per atom)

### Li8V3P8O29
Space group P1 (No. 1), 96 atoms in the conventional cell
Cell: a = 9.661 Å, b = 9.671 Å, c = 13.595 Å, α = 89.93 °, β = 89.55 °, γ = 60.06 °
Li: neighbours 4 to 5 O at 1.82–2.41 Å
V: neighbours 6 O at 1.78–2.05 Å
P: neighbours 4 O at 1.48–1.61 Å
O: neighbours 1 to 2 P at 1.48–1.61 Å, 0 to 3 Li at 1.82–2.41 Å, 0 to 1 V at 1.78–2.05 Å
Volume 550.3 Å³ per formula unit, formation energy -12100 kJ/mol

---

### Cu6Sn5
Space group C2/c (No. 15), 44 atoms in the conventional cell
Cell: a = 10.973 Å, b = 7.236 Å, c = 9.766 Å, β = 99.06 °
Cu ×8 at 0.3986 0.9736 0.2970
Cu ×8 at 0.1941 0.0043 0.8907
Cu ×4 at 0.5000 0.5000 0.5000
Cu ×4 at 0.5000 0.6596 0.2500
Sn ×8 at 0.6082 0.1628 0.9711
Sn ×8 at 0.2140 0.1556 0.1421
Sn ×4 at 0.5000 0.2982 0.2500
Volume 191.5 Å³ per formula unit, formation energy -71 kJ/mol